# Relaxed crystal structures (computed, ±0.05 eV/atom)

### Co6WN4
Space group C2/c (No. 15), 44 atoms in the conventional cell
Cell: a = 9.116 Å, b = 9.502 Å, c = 5.035 Å, β = 97.37 °
Co ×8 at 0.2294 0.0271 0.0255; neighbours 2 N at 1.84 Å, 6 Co at 2.52–2.58 Å
Co ×4 at 0.5000 0.9668 0.2500; neighbours 4 N at 1.90–1.99 Å
Co ×4 at 0.5000 0.5727 0.2500; neighbours 2 N at 1.86 Å, 4 Co at 2.54 Å, 1 W at 2.80 Å
Co ×8 at 0.8009 0.2683 0.2520; neighbours 3 N at 1.88–1.95 Å, 2 Co at 2.52–2.58 Å, 1 W at 2.74 Å
W ×4 at 0.5000 0.2784 0.2500; neighbours 4 N at 1.98–2.01 Å, 3 Co at 2.74–2.80 Å
N ×8 at 0.4059 0.1214 0.0210; neighbours 4 Co at 1.85–1.99 Å, 1 W at 2.01 Å
N ×8 at 0.6392 0.3540 0.0157; neighbours 4 Co at 1.84–1.95 Å, 1 W at 1.98 Å
Volume 108.1 Å³ per formula unit, formation energy 0.135 eV/atom

### Co3W3N
Space group Fd-3m (No. 227), 112 atoms in the conventional cell, origin choice 2
Cell: a = 10.959 Å
Co ×32 at 0.5424 0.7076 0.5424; neighbours 6 Co at 2.37–2.56 Å, 6 W at 2.62–2.68 Å
Co ×16 at 0.7500 0.5000 0.7500; neighbours 6 Co at 2.37 Å, 6 W at 2.71 Å
W ×48 at 0.6250 0.6250 0.3271; neighbours 2 N at 2.11 Å, 6 Co at 2.62–2.71 Å, 4 W at 2.84 Å
N ×16 at 0.7500 0.5000 0.2500; neighbours 6 W at 2.11 Å
Volume 82.3 Å³ per formula unit, formation energy -0.074 eV/atom

### Zn5CoN4
Space group Pmmn (No. 59), 20 atoms in the conventional cell, origin choice 2
Cell: a = 6.531 Å, b = 7.160 Å, c = 4.966 Å
Zn ×8 at 0.0009 0.5622 0.2479; neighbours 3 N at 1.98–2.10 Å
Zn ×2 at 0.2500 0.7500 0.7669; neighbours 4 N at 2.00–2.13 Å
Co ×2 at 0.7500 0.7500 0.7730; neighbours 4 N at 1.99–2.12 Å
N ×4 at 0.5032 0.7500 0.5393; neighbours 3 Zn at 1.98–2.00 Å, 1 Co at 1.99 Å
N ×4 at 0.2500 0.4999 0.9996; neighbours 5 Zn at 2.09–2.13 Å, 1 Co at 2.12 Å
Volume 116.1 Å³ per formula unit, formation energy 0.115 eV/atom

### ZnCo2N2
Space group P-4m2 (No. 115), 5 atoms in the conventional cell
Cell: a = 3.462 Å, c = 4.940 Å
Zn ×1 at 0.5000 0.5000 0.5000; neighbours 4 N at 2.16 Å
Co ×2 at 0.0000 0.0000 0.2455; neighbours 2 N at 1.73 Å, 2 Co at 2.43–2.51 Å
N ×2 at 0.0000 0.5000 0.7625; neighbours 2 Co at 1.73 Å, 2 Zn at 2.16 Å
Volume 59.2 Å³ per formula unit, formation energy 0.521 eV/atom

### CoZrN2
Space group Pnma (No. 62), 16 atoms in the conventional cell
Cell: a = 6.276 Å, b = 4.446 Å, c = 7.104 Å
Zr ×4 at 0.1027 0.7500 0.6319; neighbours 5 N at 2.07–2.23 Å
Co ×4 at 0.0810 0.7500 0.1322; neighbours 5 N at 2.00–2.23 Å
N ×4 at 0.0883 0.2500 0.6158; neighbours 2 Co at 2.08 Å, 3 Zr at 2.13–2.23 Å
N ×4 at 0.0658 0.2500 0.1182; neighbours 3 Co at 2.00–2.23 Å, 2 Zr at 2.07–2.08 Å
Volume 49.6 Å³ per formula unit, formation energy -0.785 eV/atom

### Co2ZrN2
Space group P-3m1 (No. 164), 5 atoms in the conventional cell
Cell: a = 3.146 Å, c = 6.189 Å
Zr ×1 at 0.0000 0.0000 0.0000; neighbours 6 N at 2.24 Å
Co ×2 at 0.6667 0.3333 0.3461; neighbours 3 N at 2.00 Å
N ×2 at 0.6667 0.3333 0.7876; neighbours 3 Co at 2.00 Å, 3 Zr at 2.24 Å
Volume 53.1 Å³ per formula unit, formation energy -0.540 eV/atom